## Relaxed crystal structures (calculated, ±0.05 eV per atom)

### Mn6O7F5
Space group P1 (No. 1), 36 atoms in the conventional cell
Cell: a = 4.479 Å, b = 5.520 Å, c = 14.993 Å, α = 90.00 °, β = 89.51 °, γ = 88.44 °
Mn ×1 at 0.9812 0.8503 0.4159; neighbours 3 O at 1.89–1.99 Å, 3 F at 2.00–2.15 Å
Mn ×1 at 0.9907 0.1778 0.2404; neighbours 3 O at 1.81–2.05 Å, 3 F at 1.99–2.20 Å
Mn ×1 at 0.0025 0.8365 0.0796; neighbours 3 O at 1.89–1.93 Å, 3 F at 2.02–2.10 Å
Mn ×1 at 0.9732 0.8391 0.7432; neighbours 4 O at 1.87–2.09 Å, 2 F at 2.03–2.25 Å
Mn ×1 at 0.0080 0.1638 0.5766; neighbours 3 O at 1.91–1.97 Å, 3 F at 1.96–2.07 Å
Mn ×1 at 0.9419 0.1324 0.9138; neighbours 3 O at 1.80–1.81 Å, 3 F at 1.94–2.00 Å
Mn ×1 at 0.5082 0.6570 0.5862; neighbours 4 O at 1.91–2.02 Å, 2 F at 2.01–2.06 Å
Mn ×1 at 0.5021 0.6401 0.9227; neighbours 4 O at 1.85–1.99 Å, 2 F at 2.08–2.17 Å
Mn ×1 at 0.4802 0.6215 0.2589; neighbours 3 O at 1.81–2.04 Å, 3 F at 1.93–2.18 Å
Mn ×1 at 0.5033 0.3327 0.0819; neighbours 4 O at 1.89–1.96 Å, 2 F at 2.07–2.17 Å
Mn ×1 at 0.5108 0.3749 0.4238; neighbours 5 O at 1.84–1.93 Å, 1 F at 2.10 Å
Mn ×1 at 0.4972 0.3704 0.7557; neighbours 3 O at 1.84–1.98 Å, 3 F at 1.94–2.09 Å
O ×1 at 0.7930 0.9041 0.6333; neighbours 3 Mn at 1.87–2.02 Å
O ×1 at 0.7746 0.8833 0.9721; neighbours 3 Mn at 1.81–1.99 Å
O ×1 at 0.7882 0.1024 0.1342; neighbours 3 Mn at 1.89–1.95 Å
O ×1 at 0.7746 0.1202 0.4675; neighbours 3 Mn at 1.89–1.97 Å
O ×1 at 0.7493 0.1087 0.8084; neighbours 3 Mn at 1.81–2.02 Å
O ×1 at 0.7208 0.4033 0.3161; neighbours 3 Mn at 1.81–2.05 Å
O ×1 at 0.7296 0.6089 0.4780; neighbours 3 Mn at 1.84–1.99 Å
O ×1 at 0.7030 0.6043 0.8150; neighbours 3 Mn at 1.84–2.09 Å
O ×1 at 0.7253 0.3611 0.9726; neighbours 3 Mn at 1.80–1.96 Å
O ×1 at 0.2854 0.6118 0.0307; neighbours 3 Mn at 1.89–1.96 Å
O ×1 at 0.2757 0.3580 0.1880; neighbours 3 Mn at 1.81–2.04 Å
O ×1 at 0.2603 0.6182 0.3673; neighbours 3 Mn at 1.89–1.93 Å
O ×1 at 0.2880 0.3883 0.5306; neighbours 3 Mn at 1.88–1.99 Å
O ×1 at 0.2821 0.6319 0.6941; neighbours 3 Mn at 1.91–1.95 Å
F ×1 at 0.7739 0.9097 0.2989; neighbours 3 Mn at 1.99–2.18 Å
F ×1 at 0.7475 0.6048 0.1533; neighbours 3 Mn at 1.98–2.17 Å
F ×1 at 0.7782 0.4019 0.6484; neighbours 3 Mn at 1.96–2.06 Å
F ×1 at 0.2125 0.3709 0.8665; neighbours 3 Mn at 1.94–2.17 Å
F ×1 at 0.2437 0.8561 0.1926; neighbours 3 Mn at 1.93–2.20 Å
F ×1 at 0.2577 0.8997 0.5179; neighbours 3 Mn at 2.00 Å
F ×1 at 0.2413 0.1301 0.3560; neighbours 3 Mn at 2.09–2.15 Å
F ×1 at 0.2289 0.1080 0.0105; neighbours 3 Mn at 1.95–2.10 Å
F ×1 at 0.2098 0.8784 0.8572; neighbours 3 Mn at 2.00–2.08 Å
F ×1 at 0.2571 0.1394 0.6923; neighbours 3 Mn at 1.94–2.25 Å
Volume 185.3 Å³ per formula unit, formation energy -39.77 eV per formula unit

### TmCrO4
Space group I4_1/amd (No. 141), 24 atoms in the conventional cell, origin choice 2
Cell: a = 7.047 Å, c = 6.189 Å
Tm ×4 at 0.5000 0.7500 0.3750; neighbours 8 O at 2.27–2.39 Å
Cr ×4 at 0.0000 0.7500 0.6250; neighbours 4 O at 1.70 Å
O ×16 at 0.0000 0.4348 0.1985; neighbours 1 Cr at 1.70 Å, 2 Tm at 2.27–2.39 Å
Volume 76.8 Å³ per formula unit, formation energy -16.47 eV per formula unit

### Cs6InAs3
Space group P2_1/m (No. 11), 20 atoms in the conventional cell
Cell: a = 10.368 Å, b = 6.256 Å, c = 12.048 Å, β = 101.27 °
Cs ×2 at 0.9611 0.7500 0.9252; neighbours 10 Cs at 3.62–5.49 Å, 6 As at 3.77–4.19 Å, 3 In at 4.04–4.38 Å
Cs ×2 at 0.2537 0.7500 0.7832; neighbours 4 As at 3.59–3.96 Å, 12 Cs at 3.76–5.49 Å
Cs ×2 at 0.0567 0.2500 0.4546; neighbours 10 Cs at 3.59–5.66 Å, 6 As at 3.77–4.21 Å, 3 In at 4.09–4.36 Å
Cs ×2 at 0.3715 0.2500 0.9840; neighbours 4 As at 3.54–3.71 Å, 14 Cs at 3.81–5.82 Å
Cs ×2 at 0.3841 0.2500 0.3258; neighbours 5 As at 3.66–3.99 Å, 11 Cs at 3.72–5.82 Å, 2 In at 3.81 Å
Cs ×2 at 0.4066 0.2500 0.6382; neighbours 5 As at 3.69–3.99 Å, 13 Cs at 3.72–5.66 Å, 1 In at 4.29 Å
In ×2 at 0.8286 0.2500 0.7225; neighbours 3 As at 2.58–2.64 Å, 9 Cs at 3.81–4.38 Å
As ×2 at 0.6871 0.2500 0.8821; neighbours 1 In at 2.64 Å, 10 Cs at 3.62–4.19 Å
As ×2 at 0.7091 0.2500 0.5113; neighbours 1 In at 2.60 Å, 10 Cs at 3.64–3.93 Å
As ×2 at 0.0825 0.2500 0.7710; neighbours 1 In at 2.58 Å, 10 Cs at 3.54–4.21 Å
Volume 383.2 Å³ per formula unit, formation energy -5.45 eV per formula unit

* * *

## Crystal structures of Mn3O2F6 (±7 meV/atom)

1) P-1, 122.6 Å³ per formula unit, energy above the lowest 0 meV/atom
   Mn: 2 O at 1.81–2.15 Å, 4 F at 1.81–2.09 Å
   O: 3 Mn at 1.81–2.15 Å
   F: 2 Mn at 1.81–2.09 Å

2) Pc, 122.7 Å³ per formula unit, energy above the lowest 3 meV/atom
   Mn: 2 O at 1.81–2.09 Å, 4 F at 1.80–2.07 Å
   O: 3 Mn at 1.81–2.09 Å
   F: 2 Mn at 1.80–2.07 Å

* * *

## Mixtures of solids and their lowest-energy products at 0 K

MnF2 + HF: no products of lower energy found
Y2S3 + Tm2S3: no products of lower energy found

* * *

## Reactions of solids, 0 K

3 NaF + AlI3 = 3 NaI + AlF3
Formation energies (kJ/mol): NaF -576.3; AlI3 -302.9; NaI -289.9; AlF3 -1515.1.
ΔE = 3×(-289.9) + 1×(-1515.1) − 3×(-576.3) − 1×(-302.9) ≈ -353 ± 7 kJ/mol

Sr3N2 + Nd2Te3 = 3 SrTe + 2 NdN
Formation energies (kJ/mol): Sr3N2 -286; Nd2Te3 -831; SrTe -390; NdN -305.
ΔE = 3×(-390) + 2×(-305) − 1×(-286) − 1×(-831) = -663 ± 30 kJ/mol

SrO + ZnCl2 = SrCl2 + ZnO
Formation energies (kJ/mol): SrO -593.17; ZnCl2 -420.02; SrCl2 -837.44; ZnO -352.33.
ΔE = 1×(-837.44) + 1×(-352.33) − 1×(-593.17) − 1×(-420.02) ≈ -177 ± 8 kJ/mol

2 RbI + BaO = Rb2O + BaI2
Formation energies (kJ/mol): RbI -333.5; BaO -552.8; Rb2O -324.0; BaI2 -610.2.
ΔE = 1×(-324.0) + 1×(-610.2) − 2×(-333.5) − 1×(-552.8) ≈ 286 ± 10 kJ/mol

2 AgF + CdBr2 = 2 AgBr + CdF2
Formation energies (kJ/mol): AgF -204; CdBr2 -305; AgBr -94; CdF2 -705.
ΔE = 2×(-94) + 1×(-705) − 2×(-204) − 1×(-305) = -180 ± 5 kJ/mol

3 CdI2 + Ga2S3 = 3 CdS + 2 GaI3
Formation energies (kJ/mol): CdI2 -205.5; Ga2S3 -418.4; CdS -154.5; GaI3 -224.8.
ΔE = 3×(-154.5) + 2×(-224.8) − 3×(-205.5) − 1×(-418.4) ≈ 122 ± 30 kJ/mol

3 SrF2 + Al2S3 = 3 SrS + 2 AlF3
Formation energies (kJ/mol): SrF2 -1231.9; Al2S3 -638.2; SrS -479.6; AlF3 -1515.1.
ΔE = 3×(-479.6) + 2×(-1515.1) − 3×(-1231.9) − 1×(-638.2) ≈ -135 ± 30 kJ/mol

4 AlF3 + 3 HfO2 = 2 Al2O3 + 3 HfF4
Formation energies (kJ/mol): AlF3 -1515.1; HfO2 -1122.2; Al2O3 -1684.9; HfF4 -1941.1.
ΔE = 2×(-1684.9) + 3×(-1941.1) − 4×(-1515.1) − 3×(-1122.2) ≈ 234 ± 40 kJ/mol

Rb2Se + Cs2S = Rb2S + Cs2Se
Formation energies (kJ/mol): Rb2Se -362; Cs2S -361; Rb2S -351; Cs2Se -374.
ΔE = 1×(-351) + 1×(-374) − 1×(-362) − 1×(-361) = -2 ± 17 kJ/mol

3 ZnTe + 2 YF3 = 3 ZnF2 + Y2Te3
Formation energies (kJ/mol): ZnTe -117.2; YF3 -1734.3; ZnF2 -772.5; Y2Te3 -811.8.
ΔE = 3×(-772.5) + 1×(-811.8) − 3×(-117.2) − 2×(-1734.3) ≈ 691 ± 40 kJ/mol

* * *

## Relaxed crystal structures (±0.03 eV/atom)

NaPF6
Space group Fm-3m (No. 225), 32 atoms in the conventional cell
Cell: a = 7.706 Å
Na ×4 at 0.5000 0.0000 0.0000
P ×4 at 0.5000 0.0000 0.5000
F ×24 at 0.5000 0.2922 0.0000
Volume 114.4 Å³ per formula unit, formation energy -2.970 eV/atom

---

Rb2NaPbF6
Space group Fm-3m (No. 225), 40 atoms in the conventional cell
Cell: a = 8.853 Å
Rb ×8 at 0.7500 0.2500 0.2500
Na ×4 at 0.0000 0.0000 0.0000
Pb ×4 at 0.0000 0.0000 0.5000
F ×24 at 0.2521 0.0000 0.0000
Volume 173.5 Å³ per formula unit, formation energy -2.583 eV/atom

---

Na3PdF6
Space group I4/mmm (No. 139), 20 atoms in the conventional cell
Cell: a = 5.718 Å, c = 8.558 Å
Na ×4 at 0.5000 0.0000 0.7500
Na ×2 at 0.0000 0.0000 0.5000
Pd ×2 at 0.5000 0.5000 0.5000
F ×4 at 0.5000 0.5000 0.7486
F ×8 at 0.2625 0.2625 0.5000
Volume 139.9 Å³ per formula unit, formation energy -2.237 eV/atom

---

NaPdF3
Space group P-1 (No. 2), 20 atoms in the conventional cell
Cell: a = 6.478 Å, b = 6.616 Å, c = 7.453 Å, α = 114.07 °, β = 106.06 °, γ = 90.10 °
Na ×2 at 0.5088 0.7710 0.0167
Na ×1 at 0.0000 0.5000 0.0000
Na ×1 at 0.0000 0.0000 0.5000
Pd ×2 at 0.5201 0.2843 0.5262
Pd ×1 at 0.0000 0.0000 0.0000
Pd ×1 at 0.0000 0.5000 0.5000
F ×2 at 0.2009 0.2644 0.4762
F ×2 at 0.4319 0.5686 0.1804
F ×2 at 0.5154 0.8763 0.7645
F ×2 at 0.8815 0.8598 0.1478
F ×2 at 0.8576 0.2687 0.0993
F ×2 at 0.8401 0.3177 0.5882
Volume 69.5 Å³ per formula unit, formation energy -1.972 eV/atom

---

Na3Pd5F12
Space group P-1 (No. 2), 20 atoms in the conventional cell
Cell: a = 6.686 Å, b = 7.011 Å, c = 7.231 Å, α = 116.96 °, β = 106.10 °, γ = 93.43 °
Na ×1 at 0.0000 0.0000 0.0000
Na ×2 at 0.4926 0.2508 0.9819
Pd ×2 at 0.4555 0.2497 0.4587
Pd ×1 at 0.0000 0.5000 0.0000
Pd ×1 at 0.0000 0.5000 0.5000
Pd ×1 at 0.0000 0.0000 0.5000
F ×2 at 0.5154 0.4098 0.7751
F ×2 at 0.1443 0.2184 0.4008
F ×2 at 0.3821 0.0725 0.1406
F ×2 at 0.1289 0.6308 0.8549
F ×2 at 0.8965 0.7725 0.1360
F ×2 at 0.2403 0.7188 0.5009
Volume 283.4 Å³ per formula unit, formation energy -1.733 eV/atom

---

Na2PdF6
Space group P321 (No. 150), 27 atoms in the conventional cell
Cell: a = 9.174 Å, c = 5.087 Å
Na ×3 at 0.2965 0.0000 0.5000
Na ×3 at 0.6310 0.0000 0.0000
Pd ×2 at 0.3333 0.6667 0.4939
Pd ×1 at 0.0000 0.0000 0.0000
F ×6 at 0.4704 0.2495 0.2950
F ×6 at 0.1052 0.1978 0.2074
F ×6 at 0.1382 0.5497 0.2820
Volume 123.6 Å³ per formula unit, formation energy -2.141 eV/atom

* * *

## Reactions of solids, 0 K

4 NaF + ZrTe2 → 2 Na2Te + ZrF4   10 ± 8 kcal/mol
2 GaCl3 + Gd2S3 → Ga2S3 + 2 GdCl3   -60 ± 7 kcal/mol
2 ScBr3 + Lu2O3 → Sc2O3 + 2 LuBr3   -29 ± 5 kcal/mol
2 AlBr3 + Sc2O3 → Al2O3 + 2 ScBr3   -45 ± 5 kcal/mol
3 MgTe + Y2O3 → 3 MgO + Y2Te3   -18 ± 8 kcal/mol
3 BeS + 2 NdN → Be3N2 + Nd2S3   -92 ± 8 kcal/mol
3 Na2Se + 2 GaN → 2 Na3N + Ga2Se3   278 ± 10 kcal/mol
2 La2Se3 + 3 ZrCl4 → 4 LaCl3 + 3 ZrSe2   -104 ± 17 kcal/mol
Rb2Se + Ag2S → Rb2S + Ag2Se   0 ± 4 kcal/mol
Y2Te3 + Nd2O3 → Y2O3 + Nd2Te3   -33 ± 7 kcal/mol